Relaxed crystal structure (computed, ±4 kJ/mol per atom)

U4TeSe7
Space group Pm (No. 6), 12 atoms in the conventional cell
Cell: a = 7.544 Å, b = 4.225 Å, c = 8.986 Å, β = 90.33 °
U ×1 at 0.7634 0.0000 0.8618; neighbours 8 Se at 2.81–3.18 Å, 1 Te at 3.20 Å
U ×1 at 0.2588 0.0000 0.6308; neighbours 9 Se at 2.85–3.21 Å
U ×1 at 0.2263 0.5000 0.1331; neighbours 7 Se at 2.85–3.23 Å, 2 Te at 3.16 Å
U ×1 at 0.7507 0.5000 0.3768; neighbours 7 Se at 2.85–3.05 Å, 2 Te at 3.28 Å
Te ×1 at 0.5366 0.0000 0.1620; neighbours 5 U at 3.16–3.28 Å
Se ×1 at 0.6387 0.0000 0.5668; neighbours 4 U at 2.81–2.93 Å
Se ×1 at 0.1407 0.0000 0.9316; neighbours 4 U at 2.85–2.91 Å
Se ×1 at 0.3610 0.5000 0.4330; neighbours 4 U at 2.87–2.99 Å
Se ×1 at 0.8546 0.5000 0.0666; neighbours 4 U at 2.86–2.90 Å
Se ×1 at 0.0325 0.0000 0.3379; neighbours 5 U at 3.02–3.17 Å
Se ×1 at 0.4665 0.5000 0.8365; neighbours 5 U at 3.09–3.23 Å
Se ×1 at 0.9703 0.5000 0.6631; neighbours 5 U at 3.05–3.18 Å
Volume 286.4 Å³ per formula unit, formation energy -1738 kJ/mol

Relaxed crystal structure (±0.04 eV/atom)

U2TeSe
Space group R-3m (No. 166), 12 atoms in the conventional cell
Cell: a = 4.203 Å, c = 20.952 Å
U ×6; neighbours 3 Se at 2.88 Å, 3 Te at 3.11 Å
Te ×3; neighbours 6 U at 3.11 Å
Se ×3; neighbours 6 U at 2.88 Å
Volume 106.9 Å³ per formula unit, formation energy -1.181 eV/atom
Same arrangement of atoms: NaDyS2, LiCoO2, LaSmS2, CuCrS2